# Lowest-energy products of mixtures of solids, 0 K (computed)

TlCl3 + CeCl3: no products of lower energy found

CdBr2 + PdBr2: no products of lower energy found

CdSe + CeSe2: no products of lower energy found

---

# TlCuCl3 polymorphs (±3 kJ/mol)

a) Pm-3m, 109.7 Å³ per formula unit, energy above the lowest 21.1 kJ/mol
   Tl: 12 Cl at 3.39 Å
   Cu: 6 Cl at 2.39 Å
   Cl: 2 Cu at 2.39 Å, 4 Tl at 3.39 Å

b) P2_1/c, 119.8 Å³ per formula unit, energy above the lowest 0.0 kJ/mol
   Tl: 8 Cl at 3.10–3.40 Å
   Cu: 5 Cl at 2.26–2.82 Å
   Cl: 1 Cu at 2.26 Å, 4 Tl at 3.10–3.40 Å
   Cl: 2 Cu at 2.29–2.82 Å, 3 Tl at 3.18–3.26 Å
   Cl: 2 Cu at 2.31 Å, 1 Tl at 3.34 Å

---

# Lowest-energy products of mixtures of solids, 0 K

TlCl3 + PrCl3: no products of lower energy found
PrCl3 + Ni: no products of lower energy found
In2O3 + Pm2O3: no products of lower energy found
Sb2Se3 + 2 Bi = 2 Sb + Bi2Se3   -3 ± 6 kcal/mol
PbSe2 + 4 Cs = Pb + 2 Cs2Se   -156 ± 6 kcal/mol
Sb2O3 + HfO2: no products of lower energy found
3 TaF5 + 5 Ho = 3 Ta + 5 HoF3   -656 ± 10 kcal/mol
Nd2O3 + 2 GeO2 = Nd2Ge2O7   -31 ± 4 kcal/mol
ZrS2 + Ir2S3: no products of lower energy found
Eu2S3 + Tm = 2 EuS + TmS   -100 ± 5 kcal/mol

---

TlCl + Ru: no products of lower energy found

2 BeO + SiO2 ⟶ Be2SiO4
Formation energies (kcal/mol): BeO -146; SiO2 -220; Be2SiO4 -515.
ΔE = 1×(-515) − 2×(-146) − 1×(-220) = -3 ± 3 kcal/mol

In2O3 + CoO: no products of lower energy found